Crystal structures (computed, ±0.7 kcal/mol per atom)

Na3La2Sn2P5SO24
Space group P1 (No. 1), 111 atoms in the conventional cell
Cell: a = 8.784 Å, b = 8.788 Å, c = 22.593 Å, α = 89.62 °, β = 89.82 °, γ = 60.31 °
Na: neighbours 6 to 8 O at 2.23–2.94 Å
La: neighbours 7 to 8 O at 2.26–3.04 Å
Sn: neighbours 6 O at 1.98–2.16 Å
P: neighbours 4 O at 1.49–1.59 Å
S: neighbours 4 O at 1.45–1.49 Å
O: neighbours 0 to 1 S at 1.45–1.49 Å, 0 to 1 Sn at 1.98–2.16 Å, 0 to 1 P at 1.49–1.59 Å, 0 to 2 La at 2.26–3.04 Å, 0 to 2 Na at 2.23–2.94 Å
Volume 505.0 Å³ per formula unit, formation energy -2205 kcal/mol

NaLa2Sn2P3S3O24
Space group P1 (No. 1), 105 atoms in the conventional cell
Cell: a = 8.290 Å, b = 8.312 Å, c = 23.731 Å, α = 89.44 °, β = 89.46 °, γ = 60.98 °
Na: neighbours 5 to 6 O at 2.29–2.85 Å
La: neighbours 7 to 10 O at 2.28–3.31 Å
Sn: neighbours 6 O at 1.94–2.15 Å
P: neighbours 4 O at 1.50–1.60 Å
S: neighbours 4 O at 1.44–1.51 Å
O: neighbours 0 to 1 P at 1.50–1.60 Å, 0 to 1 Sn at 1.94–2.15 Å, 0 to 1 Na at 2.29–2.85 Å, 0 to 1 S at 1.44–1.51 Å, 0 to 2 La at 2.28–3.31 Å
Volume 476.6 Å³ per formula unit, formation energy -1892 kcal/mol

NaLa3TaP3S3O24
Space group P1 (No. 1), 105 atoms in the conventional cell
Cell: a = 8.976 Å, b = 9.023 Å, c = 23.515 Å, α = 89.38 °, β = 89.78 °, γ = 60.54 °
Na: neighbours 5 to 6 O at 2.31–2.59 Å
La: neighbours 6 to 8 O at 2.27–3.38 Å
Ta: neighbours 6 O at 1.88–2.09 Å
P: neighbours 4 O at 1.50–1.63 Å
S: neighbours 4 O at 1.44–1.52 Å
O: neighbours 0 to 1 S at 1.44–1.52 Å, 0 to 2 La at 2.27–3.38 Å, 0 to 1 P at 1.50–1.63 Å, 0 to 1 Na at 2.31–2.59 Å, 0 to 1 Ta at 1.88–2.09 Å
Volume 552.7 Å³ per formula unit, formation energy -2118 kcal/mol

NaLaTiP2SO12
Space group Cc (No. 9), 72 atoms in the conventional cell
Cell: a = 15.280 Å, b = 8.761 Å, c = 9.146 Å, β = 121.82 °
Na ×4 at 0.8583 0.8160 0.5279
La ×4 at 0.1103 0.2640 0.0947
Ti ×4 at 0.8879 0.7447 0.9492
P ×4 at 0.9651 0.4800 0.2471
P ×4 at 0.8720 0.9333 0.2506
S ×4 at 0.1428 0.8503 0.2393
O ×4 at 0.8957 0.6041 0.1122
O ×4 at 0.0517 0.7714 0.0978
O ×4 at 0.8746 0.9116 0.0846
O ×4 at 0.0637 0.4509 0.8878
O ×4 at 0.9561 0.1504 0.9029
O ×4 at 0.1349 0.1316 0.8893
O ×4 at 0.9026 0.5885 0.8221
O ×4 at 0.8855 0.8924 0.7877
O ×4 at 0.2352 0.2464 0.7874
O ×4 at 0.9852 0.3535 0.1559
O ×4 at 0.1579 0.9991 0.1849
O ×4 at 0.7705 0.8819 0.2286
Volume 260.1 Å³ per formula unit, formation energy -1101 kcal/mol

Na5La2Y2P5SO24
Space group P1 (No. 1), 117 atoms in the conventional cell
Cell: a = 9.015 Å, b = 9.143 Å, c = 22.405 Å, α = 90.17 °, β = 90.15 °, γ = 118.95 °
Na: neighbours 5 to 8 O at 2.18–3.04 Å
La: neighbours 7 to 9 O at 2.30–3.41 Å
Y: neighbours 6 to 7 O at 2.15–2.64 Å
P: neighbours 4 O at 1.51–1.59 Å
S: neighbours 4 O at 1.45–1.50 Å
O: neighbours 0 to 1 S at 1.45–1.50 Å, 0 to 2 Y at 2.15–2.64 Å, 0 to 1 P at 1.51–1.59 Å, 0 to 3 Na at 2.18–3.04 Å, 0 to 2 La at 2.30–3.41 Å
Volume 538.6 Å³ per formula unit, formation energy -2633 kcal/mol

Na5Zn2La2P3S3O24
Space group P1 (No. 1), 117 atoms in the conventional cell
Cell: a = 8.925 Å, b = 9.082 Å, c = 22.783 Å, α = 84.48 °, β = 82.35 °, γ = 60.81 °
Na: neighbours 5 to 8 O at 2.17–3.05 Å
La: neighbours 7 to 8 O at 2.29–3.33 Å
Zn: neighbours 4 to 5 O at 1.89–2.29 Å
P: neighbours 4 O at 1.50–1.57 Å
S: neighbours 4 O at 1.45–1.51 Å
O: neighbours 0 to 1 P at 1.50–1.57 Å, 0 to 1 Zn at 1.89–2.29 Å, 0 to 3 Na at 2.17–3.05 Å, 0 to 1 S at 1.45–1.51 Å, 0 to 2 La at 2.29–3.33 Å
Volume 532.3 Å³ per formula unit, formation energy -2176 kcal/mol

Na7Zn2La2P5SO24
Space group P1 (No. 1), 123 atoms in the conventional cell
Cell: a = 9.039 Å, b = 9.109 Å, c = 21.797 Å, α = 87.08 °, β = 86.52 °, γ = 61.85 °
Na: neighbours 5 to 9 O at 2.16–3.05 Å
La: neighbours 7 to 9 O at 2.32–3.22 Å
Zn: neighbours 4 to 6 O at 1.92–2.29 Å
P: neighbours 4 O at 1.50–1.57 Å
S: neighbours 4 O at 1.45–1.49 Å
O: neighbours 0 to 1 S at 1.45–1.49 Å, 0 to 2 La at 2.32–3.22 Å, 0 to 1 P at 1.50–1.57 Å, 0 to 4 Na at 2.16–3.05 Å, 0 to 1 Zn at 1.92–2.29 Å
Volume 526.4 Å³ per formula unit, formation energy -2462 kcal/mol

Na3Zn2La2PS5O24
Space group P1 (No. 1), 111 atoms in the conventional cell
Cell: a = 8.528 Å, b = 8.683 Å, c = 23.202 Å, α = 89.84 °, β = 85.28 °, γ = 60.92 °
Na: neighbours 4 to 8 O at 2.21–2.95 Å
La: neighbours 8 to 10 O at 2.25–3.36 Å
Zn: neighbours 4 to 6 O at 1.89–2.33 Å
P: neighbours 4 O at 1.51–1.58 Å
S: neighbours 4 O at 1.43–1.52 Å
O: neighbours 0 to 1 S at 1.43–1.52 Å, 0 to 2 La at 2.25–3.36 Å, 0 to 2 Na at 2.21–2.95 Å, 0 to 1 P at 1.51–1.58 Å, 0 to 1 Zn at 1.89–2.33 Å
Volume 498.4 Å³ per formula unit, formation energy -1894 kcal/mol